## Relaxed crystal structures (computed, ±0.07 eV per atom)

CsU2H3C4O14
Space group P2_1/m (No. 11), 48 atoms in the conventional cell
Cell: a = 5.431 Å, b = 13.663 Å, c = 9.452 Å, β = 98.47 °
Cs ×2 at 0.9510 0.7500 0.8579; neighbours 12 O at 3.10–3.87 Å
U ×4 at 0.2788 0.5885 0.2602; neighbours 7 O at 1.78–2.44 Å
H ×4 at 0.3517 0.8049 0.6220; neighbours 1 O at 0.97 Å
H ×2 at 0.5652 0.7500 0.3555; neighbours 1 O at 0.97 Å
C ×4 at 0.9829 0.0483 0.4590; neighbours 2 O at 1.25 Å, 1 C at 1.53 Å
C ×4 at 0.5315 0.9482 0.9770; neighbours 2 O at 1.25 Å, 1 C at 1.53 Å
O ×4 at 0.0669 0.4472 0.3432; neighbours 1 C at 1.25 Å, 1 U at 2.44 Å, 1 Cs at 3.29 Å
O ×4 at 0.9901 0.6245 0.1604; neighbours 1 U at 1.78 Å, 1 Cs at 3.31 Å
O ×4 at 0.4289 0.4430 0.6400; neighbours 1 U at 1.78 Å
O ×4 at 0.3423 0.0573 0.1231; neighbours 1 C at 1.25 Å, 1 U at 2.43 Å, 1 Cs at 3.10 Å
O ×2 at 0.3989 0.7500 0.3028; neighbours 1 H at 0.97 Å, 2 U at 2.32 Å
O ×4 at 0.4503 0.6210 0.0433; neighbours 1 C at 1.25 Å, 1 U at 2.41 Å, 2 Cs at 3.48–3.87 Å
O ×4 at 0.1279 0.8847 0.4847; neighbours 1 C at 1.26 Å, 1 U at 2.41 Å
O ×2 at 0.4251 0.7500 0.6773; neighbours 2 H at 0.97 Å, 2 Cs at 3.10–3.29 Å
Volume 346.9 Å³ per formula unit, formation energy -47.85 eV per formula unit

---

CsVH12C4O14
Space group C2/m (No. 12), 64 atoms in the conventional cell
Cell: a = 8.988 Å, b = 7.447 Å, c = 10.294 Å, β = 101.46 °
Cs ×2 at 0.5000 0.5000 0.0000; neighbours 12 O at 3.20–3.85 Å
V ×2 at 0.0000 0.5000 0.5000; neighbours 6 O at 1.96–2.01 Å
H ×4 at 0.2155 0.5000 0.3633; neighbours 1 O at 1.00 Å
H ×4 at 0.2978 0.5000 0.5253; neighbours 1 O at 0.99 Å
H ×8 at 0.2285 0.6051 0.1698; neighbours 1 O at 0.97 Å
H ×8 at 0.9939 0.1057 0.6584; neighbours 1 O at 0.98 Å
C ×8 at 0.1321 0.6036 0.7614; neighbours 2 O at 1.23–1.29 Å, 1 C at 1.54 Å
O ×4 at 0.2030 0.5000 0.4573; neighbours 2 H at 0.99 Å, 1 V at 1.96 Å
O ×4 at 0.1859 0.5000 0.2055; neighbours 2 H at 0.97 Å, 1 Cs at 3.85 Å
O ×4 at 0.4303 0.5000 0.6605; neighbours 2 H at 0.98 Å, 1 Cs at 3.43 Å
O ×8 at 0.0717 0.6741 0.6491; neighbours 1 C at 1.29 Å, 1 V at 2.01 Å
O ×8 at 0.1879 0.6864 0.8622; neighbours 1 C at 1.23 Å, 2 Cs at 3.20–3.36 Å
Volume 337.7 Å³ per formula unit, formation energy -43.07 eV per formula unit

---

Cs2HgC2SI4O
Space group P-1 (No. 2), 22 atoms in the conventional cell
Cell: a = 8.565 Å, b = 9.282 Å, c = 10.342 Å, α = 79.27 °, β = 73.78 °, γ = 66.32 °
Cs ×2 at 0.8622 0.2803 0.0779; neighbours 1 O at 3.22 Å, 1 C at 3.82 Å, 8 I at 3.82–4.57 Å
Cs ×2 at 0.8936 0.8002 0.5445; neighbours 2 O at 2.97–3.66 Å, 3 C at 3.54–3.83 Å, 7 I at 3.73–4.37 Å
Hg ×2 at 0.4098 0.1414 0.8388; neighbours 1 C at 2.06 Å, 3 I at 2.64–3.16 Å
C ×2 at 0.5630 0.1144 0.3558; neighbours 1 C at 1.23 Å, 1 S at 1.71 Å, 3 Cs at 3.54–3.83 Å
C ×2 at 0.5674 0.0170 0.2879; neighbours 1 C at 1.23 Å, 1 Hg at 2.06 Å, 1 Cs at 3.66 Å
S ×2 at 0.5896 0.2342 0.4478; neighbours 1 O at 1.49 Å, 1 C at 1.71 Å, 1 I at 2.55 Å
I ×2 at 0.7997 0.1221 0.7802; neighbours 1 Hg at 3.16 Å, 4 Cs at 3.79–4.02 Å
I ×2 at 0.5898 0.5045 0.6638; neighbours 1 S at 2.55 Å, 3 Cs at 4.01–4.37 Å
I ×2 at 0.3331 0.2882 0.0564; neighbours 1 Hg at 2.64 Å, 4 Cs at 3.82–4.57 Å
I ×2 at 0.1198 0.4130 0.7215; neighbours 1 Hg at 3.08 Å, 4 Cs at 3.73–3.99 Å
O ×2 at 0.7783 0.2108 0.4014; neighbours 1 S at 1.49 Å, 3 Cs at 2.97–3.66 Å
Volume 360.2 Å³ per formula unit, formation energy -5.54 eV per formula unit